# Crystal structure (calculated, from a machine-learned potential, ±3 kJ/mol per atom)

LiMnP2O7
Space group P-1 (No. 2), 22 atoms in the conventional cell
Cell: a = 4.915 Å, b = 5.954 Å, c = 8.663 Å, α = 74.23 °, β = 88.06 °, γ = 87.69 °
Li ×2 at 0.7906 0.1919 0.4744; neighbours 5 O at 2.03–2.20 Å
Mn ×2 at 0.7481 0.5450 0.7460; neighbours 6 O at 1.89–2.59 Å
P ×2 at 0.2223 0.7936 0.8669; neighbours 4 O at 1.48–1.60 Å
P ×2 at 0.2780 0.2535 0.6613; neighbours 4 O at 1.51–1.58 Å
O ×2 at 0.7129 0.3079 0.9622; neighbours 1 P at 1.48 Å, 1 Mn at 2.02 Å
O ×2 at 0.0865 0.4577 0.6652; neighbours 1 P at 1.51 Å, 1 Mn at 1.89 Å, 1 Li at 2.20 Å
O ×2 at 0.9313 0.7659 0.8206; neighbours 1 P at 1.53 Å, 1 Mn at 1.89 Å
O ×2 at 0.7917 0.8523 0.4714; neighbours 1 P at 1.51 Å, 2 Li at 2.03–2.11 Å, 1 Mn at 2.59 Å
O ×2 at 0.7543 0.9295 0.1686; neighbours 2 P at 1.58–1.60 Å
O ×2 at 0.5745 0.3305 0.6446; neighbours 1 P at 1.54 Å, 1 Mn at 1.97 Å, 1 Li at 2.11 Å
O ×2 at 0.5787 0.2749 0.2536; neighbours 1 P at 1.53 Å, 1 Mn at 1.90 Å, 1 Li at 2.14 Å
Volume 121.8 Å³ per formula unit, formation energy -2604 kJ/mol

* * *

# Crystal structures (±0.7 kcal/mol per atom)

### LiMn3P3O12
Space group P1 (No. 1), 76 atoms in the conventional cell
Cell: a = 8.467 Å, b = 8.525 Å, c = 13.191 Å, α = 108.57 °, β = 107.99 °, γ = 90.82 °
Li: neighbours 3 to 5 O at 1.86–2.26 Å
Mn: neighbours 6 O at 1.86–2.52 Å
P: neighbours 4 O at 1.49–1.57 Å
O: neighbours 1 P at 1.49–1.57 Å, 1 to 2 Mn at 1.86–2.52 Å, 0 to 1 Li at 1.86–2.26 Å
Volume 212.9 Å³ per formula unit, formation energy -1065 kcal/mol

### Li3Mn4P6O24
Space group P1 (No. 1), 37 atoms in the conventional cell
Cell: a = 8.238 Å, b = 8.267 Å, c = 8.286 Å, α = 60.47 °, β = 89.15 °, γ = 60.11 °
Li ×1; neighbours 5 O at 2.06–2.36 Å
Li ×1; neighbours 5 O at 1.94–2.48 Å
Li ×1; neighbours 5 O at 2.12–2.35 Å
Mn ×1; neighbours 6 O at 1.87–2.25 Å
Mn ×1; neighbours 6 O at 1.82–1.94 Å
Mn ×1; neighbours 6 O at 1.83–1.89 Å
Mn ×1; neighbours 6 O at 1.84–1.92 Å
P ×1; neighbours 4 O at 1.52–1.57 Å
P ×1; neighbours 4 O at 1.51–1.55 Å
P ×1; neighbours 4 O at 1.51–1.55 Å
P ×1; neighbours 4 O at 1.52–1.54 Å
P ×1; neighbours 4 O at 1.51–1.54 Å
P ×1; neighbours 4 O at 1.48–1.56 Å
O ×1; neighbours 1 P at 1.52 Å, 1 Mn at 1.87 Å
O ×1; neighbours 1 P at 1.48 Å, 1 Mn at 1.97 Å
O ×1; neighbours 1 P at 1.53 Å, 1 Mn at 1.82 Å
O ×1; neighbours 1 P at 1.54 Å, 1 Mn at 1.89 Å, 1 Li at 2.06 Å
O ×1; neighbours 1 P at 1.54 Å, 1 Mn at 1.94 Å, 1 Li at 2.28 Å
O ×1; neighbours 1 P at 1.52 Å, 2 Li at 2.01–2.17 Å, 1 Mn at 2.25 Å
O ×1; neighbours 1 P at 1.54 Å, 1 Mn at 1.88 Å, 1 Li at 2.48 Å
O ×1; neighbours 1 P at 1.53 Å, 1 Mn at 1.90 Å, 1 Li at 2.35 Å
O ×1; neighbours 1 P at 1.52 Å, 1 Mn at 1.84 Å
O ×1; neighbours 1 P at 1.55 Å, 1 Mn at 1.87 Å, 1 Li at 2.08 Å
O ×1; neighbours 1 P at 1.51 Å, 1 Mn at 1.85 Å
O ×1; neighbours 1 P at 1.53 Å, 1 Mn at 1.92 Å, 1 Li at 1.94 Å
O ×1; neighbours 1 P at 1.55 Å, 1 Mn at 1.84 Å
O ×1; neighbours 1 P at 1.51 Å, 1 Mn at 1.83 Å
O ×1; neighbours 1 P at 1.57 Å, 1 Mn at 1.94 Å, 2 Li at 2.02–2.32 Å
O ×1; neighbours 1 P at 1.54 Å, 1 Mn at 1.87 Å
O ×1; neighbours 1 P at 1.51 Å, 1 Mn at 1.91 Å
O ×1; neighbours 1 P at 1.53 Å, 1 Mn at 1.89 Å, 1 Li at 2.26 Å
O ×1; neighbours 1 P at 1.54 Å, 1 Mn at 1.92 Å, 1 Li at 2.20 Å
O ×1; neighbours 1 P at 1.56 Å, 1 Mn at 1.87 Å, 1 Li at 2.12 Å
O ×1; neighbours 1 P at 1.53 Å, 1 Mn at 1.87 Å, 1 Li at 2.36 Å
O ×1; neighbours 1 P at 1.52 Å, 1 Mn at 1.83 Å
O ×1; neighbours 1 P at 1.52 Å, 1 Mn at 1.89 Å
O ×1; neighbours 1 P at 1.55 Å, 1 Mn at 1.88 Å, 1 Li at 2.15 Å
Volume 405.3 Å³ per formula unit, formation energy -1968 kcal/mol